## Mixtures of solids and their lowest-energy products at 0 K (computed, machine-learned potential)

EuBr2 + RhBr3: no products of lower energy found

PmI3 + Mg: no products of lower energy found

USe3 + 2 Gd ⟶ 2 GdSe + USe
Formation energies (kcal/mol): USe3 -115.3; Gd 0.0; GdSe -94.8; USe -67.1.
ΔE = 2×(-94.8) + 1×(-67.1) − 1×(-115.3) − 2×(0.0) ≈ -141 ± 5 kcal/mol


EuBr2 + Tc: no products of lower energy found
3 TcBr4 + 4 Bi ⟶ 3 Tc + 4 BiBr3   -4.31 ± 0.4 eV
3 PdO + CaO ⟶ CaPd3O4   -0.71 ± 0.13 eV
PtO2 + Np2O5: no products of lower energy found


EuBr3 + NbBr5: no products of lower energy found
YF3 + ScF3: no products of lower energy found
3 ZnTe + 2 Lu -> 3 Zn + Lu2Te3   -98 ± 7 kcal/mol
Ho2Se3 + 2 Pr -> Ho + HoSe + 2 PrSe   -44 ± 6 kcal/mol
CoO + 2 Cs -> Co + Cs2O   -26 ± 1.8 kcal/mol
3 PbF4 + Re -> 3 PbF2 + ReF6   -167 ± 7 kcal/mol
SnI4 + FeI2: no products of lower energy found
NdI3 + SnI4: no products of lower energy found